Relaxed crystal structure (computed, ±0.03 eV per atom)

### CsTa4P3S19
Space group Pca2_1 (No. 29), 108 atoms in the conventional cell
Cell: a = 11.830 Å, b = 8.619 Å, c = 27.194 Å
Cs ×4 at 0.5924 0.9609 0.4803; neighbours 9 S at 3.56–4.45 Å
Ta ×4 at 0.3786 0.8322 0.3116; neighbours 7 S at 2.36–2.54 Å
Ta ×4 at 0.1159 0.8270 0.6869; neighbours 7 S at 2.40–2.55 Å
Ta ×4 at 0.3382 0.5288 0.3871; neighbours 6 S at 2.27–2.64 Å
Ta ×4 at 0.1584 0.5210 0.6132; neighbours 6 S at 2.27–2.64 Å
P ×4 at 0.2462 0.5343 0.5005; neighbours 4 S at 2.02–2.04 Å
P ×4 at 0.8950 0.8294 0.3617; neighbours 4 S at 2.01–2.05 Å
P ×4 at 0.6002 0.8362 0.6379; neighbours 4 S at 2.01–2.05 Å
S ×4 at 0.5090 0.0565 0.3186; neighbours 1 P at 2.04 Å, 1 Ta at 2.48 Å
S ×4 at 0.9874 0.0522 0.6821; neighbours 1 P at 2.04 Å, 1 Ta at 2.47 Å
S ×4 at 0.2140 0.6706 0.3420; neighbours 2 Ta at 2.27–2.53 Å
S ×4 at 0.2819 0.6663 0.6574; neighbours 2 Ta at 2.27–2.53 Å
S ×4 at 0.2650 0.9396 0.2491; neighbours 2 Ta at 2.36–2.40 Å
S ×4 at 0.2947 0.9854 0.3804; neighbours 1 P at 2.05 Å, 1 Ta at 2.49 Å, 2 Cs at 3.65–4.45 Å
S ×4 at 0.2000 0.9797 0.6182; neighbours 1 P at 2.05 Å, 1 Ta at 2.49 Å, 1 Cs at 3.99 Å
S ×4 at 0.1856 0.4131 0.4422; neighbours 1 P at 2.03 Å, 1 Ta at 2.55 Å, 1 Cs at 3.56 Å
S ×4 at 0.3079 0.4050 0.5565; neighbours 1 P at 2.02 Å, 1 Ta at 2.55 Å
S ×4 at 0.7994 0.6709 0.3245; neighbours 1 P at 2.04 Å, 1 Ta at 2.46 Å
S ×4 at 0.6972 0.6788 0.6753; neighbours 1 P at 2.05 Å, 1 Ta at 2.45 Å
S ×4 at 0.3681 0.6654 0.4671; neighbours 1 P at 2.04 Å, 1 Ta at 2.50 Å, 1 Cs at 3.69 Å
S ×4 at 0.1203 0.6567 0.5338; neighbours 1 P at 2.04 Å, 1 Ta at 2.50 Å, 1 Cs at 3.62 Å
S ×4 at 0.4077 0.6121 0.2506; neighbours 1 S at 2.04 Å, 2 Ta at 2.54 Å
S ×4 at 0.5343 0.7723 0.2509; neighbours 1 S at 2.04 Å, 2 Ta at 2.53 Å
S ×4 at 0.9641 0.7057 0.4167; neighbours 1 P at 2.01 Å, 1 Ta at 2.64 Å, 1 Cs at 3.68 Å
S ×4 at 0.5289 0.7100 0.5840; neighbours 1 P at 2.01 Å, 1 Ta at 2.64 Å, 1 Cs at 3.63 Å
S ×4 at 0.4976 0.6673 0.3651; neighbours 2 Ta at 2.31–2.47 Å, 1 Cs at 4.18 Å
S ×4 at 0.9980 0.6573 0.6372; neighbours 2 Ta at 2.32–2.43 Å
Volume 693.2 Å³ per formula unit, formation energy -21.01 eV per formula unit